# Numbers of Cl neighbours of Na, 309 sites with Cl alone (computed, from a machine-learned potential)

neighbours,share
4,6%
6,77%
7,9%
8,3%
12,3%
other,4%


# Numbers of O neighbours of Na, 67227 sites with O alone

| neighbours | share |
| --- | --- |
| 6 | 40% |
| 7 | 26% |
| 8 | 20% |
| 5 | 7% |
| 9 | 2% |
| 4 | 2% |
| other | 1% |